# Crystal structures (computed, machine-learned potential, ±0.03 eV/atom)

Li3Mn2FeB4O12
Space group Pc (No. 7), 44 atoms in the conventional cell
Cell: a = 5.122 Å, b = 9.047 Å, c = 10.378 Å, β = 114.96 °
Li ×2 at 0.5052 0.2209 0.6573; neighbours 4 O at 1.86–2.29 Å
Li ×2 at 0.9096 0.2364 0.1189; neighbours 5 O at 1.95–2.13 Å
Li ×2 at 0.4905 0.7332 0.8289; neighbours 4 O at 1.88–2.39 Å
Mn ×2 at 0.9773 0.5554 0.1158; neighbours 6 O at 1.89–2.46 Å
Mn ×2 at 0.0270 0.0701 0.3779; neighbours 5 O at 1.87–2.03 Å
Fe ×2 at 0.0736 0.7315 0.3897; neighbours 5 O at 1.90–2.04 Å
B ×2 at 0.4358 0.5502 0.6065; neighbours 3 O at 1.35–1.40 Å
B ×2 at 0.9874 0.9032 0.1401; neighbours 3 O at 1.37–1.39 Å
B ×2 at 0.5671 0.0687 0.8941; neighbours 3 O at 1.36–1.39 Å
B ×2 at 0.0190 0.3982 0.3624; neighbours 3 O at 1.36–1.41 Å
O ×2 at 0.8214 0.5996 0.9196; neighbours 1 B at 1.37 Å, 1 Mn at 1.89 Å, 1 Li at 1.97 Å
O ×2 at 0.3135 0.9039 0.4080; neighbours 1 B at 1.39 Å, 1 Fe at 1.94 Å, 1 Mn at 2.03 Å
O ×2 at 0.7396 0.1871 0.8982; neighbours 1 B at 1.38 Å, 1 Fe at 1.90 Å, 2 Li at 2.13–2.29 Å
O ×2 at 0.1288 0.2715 0.3358; neighbours 1 B at 1.36 Å, 2 Li at 1.88–2.07 Å, 1 Mn at 1.99 Å
O ×2 at 0.6373 0.9291 0.8732; neighbours 1 B at 1.36 Å, 1 Li at 1.90 Å, 1 Mn at 1.98 Å
O ×2 at 0.1045 0.5328 0.3227; neighbours 1 B at 1.41 Å, 1 Fe at 1.96 Å, 1 Mn at 1.97 Å
O ×2 at 0.3606 0.4121 0.6316; neighbours 1 B at 1.36 Å, 1 Li at 1.86 Å, 1 Mn at 1.92 Å
O ×2 at 0.9046 0.0331 0.1808; neighbours 1 B at 1.37 Å, 1 Mn at 1.90 Å, 1 Li at 1.95 Å
O ×2 at 0.8998 0.7697 0.1762; neighbours 1 B at 1.39 Å, 1 Li at 1.95 Å, 1 Fe at 2.04 Å, 1 Mn at 2.13 Å
O ×2 at 0.2339 0.6625 0.5860; neighbours 1 B at 1.40 Å, 1 Fe at 1.95 Å, 2 Li at 2.05–2.39 Å, 1 Mn at 2.46 Å
O ×2 at 0.1711 0.0987 0.5744; neighbours 1 B at 1.38 Å, 1 Mn at 1.87 Å, 1 Li at 1.91 Å
O ×2 at 0.6856 0.4176 0.0987; neighbours 1 B at 1.35 Å, 1 Mn at 1.90 Å, 1 Li at 1.96 Å
Volume 218.0 Å³ per formula unit, formation energy -2.345 eV/atom

Li2MnFeB2O6
Space group Pm (No. 6), 36 atoms in the conventional cell
Cell: a = 8.102 Å, b = 3.106 Å, c = 14.023 Å, β = 90.00 °
Li ×1 at 0.7109 0.0000 0.0109; neighbours 4 O at 1.93–1.97 Å
Li ×1 at 0.6549 0.0000 0.6418; neighbours 4 O at 1.93–1.96 Å
Li ×1 at 0.6321 0.0000 0.3486; neighbours 4 O at 1.94–1.97 Å
Li ×1 at 0.2068 0.0000 0.5055; neighbours 4 O at 1.93–1.96 Å
Li ×1 at 0.1610 0.0000 0.1412; neighbours 4 O at 1.92–1.97 Å
Li ×1 at 0.1345 0.0000 0.8520; neighbours 4 O at 1.92–1.96 Å
Mn ×1 at 0.8654 0.5000 0.4933; neighbours 5 O at 2.07–2.15 Å
Mn ×1 at 0.8074 0.5000 0.8200; neighbours 5 O at 2.06–2.15 Å
Mn ×1 at 0.3234 0.5000 0.6866; neighbours 5 O at 2.07–2.15 Å
Fe ×1 at 0.8247 0.5000 0.1858; neighbours 5 O at 2.01–2.12 Å
Fe ×1 at 0.3686 0.5000 0.9964; neighbours 5 O at 2.01–2.12 Å
Fe ×1 at 0.3110 0.5000 0.3186; neighbours 5 O at 2.01–2.13 Å
B ×1 at 0.0009 0.0000 0.3301; neighbours 3 O at 1.38 Å
B ×1 at 0.0036 0.5000 0.0007; neighbours 3 O at 1.38 Å
B ×1 at 0.9983 0.0000 0.6665; neighbours 3 O at 1.37 Å
B ×1 at 0.4989 0.0000 0.8364; neighbours 3 O at 1.38 Å
B ×1 at 0.4966 0.5000 0.4995; neighbours 3 O at 1.38 Å
B ×1 at 0.5015 0.0000 0.1668; neighbours 3 O at 1.38 Å
O ×1 at 0.9922 0.0000 0.5684; neighbours 1 B at 1.38 Å, 1 Li at 1.95 Å, 2 Mn at 2.14 Å
O ×1 at 0.9833 0.0000 0.2323; neighbours 1 B at 1.38 Å, 1 Li at 1.92 Å, 2 Fe at 2.12 Å
O ×1 at 0.8619 0.0000 0.3872; neighbours 1 B at 1.38 Å, 1 Li at 1.94 Å, 2 Mn at 2.15 Å
O ×1 at 0.8544 0.0000 0.7184; neighbours 1 B at 1.37 Å, 1 Li at 1.94 Å, 2 Mn at 2.14 Å
O ×1 at 0.8494 0.5000 0.0430; neighbours 1 B at 1.38 Å, 2 Li at 1.97 Å, 1 Fe at 2.01 Å
O ×1 at 0.6536 0.0000 0.8775; neighbours 1 B at 1.38 Å, 1 Li at 1.93 Å, 2 Mn at 2.15 Å
O ×1 at 0.6544 0.0000 0.2098; neighbours 1 B at 1.38 Å, 1 Li at 1.95 Å, 2 Fe at 2.10 Å
O ×1 at 0.6349 0.5000 0.5569; neighbours 1 B at 1.38 Å, 2 Li at 1.96 Å, 1 Mn at 2.07 Å
O ×1 at 0.5138 0.5000 0.4011; neighbours 1 B at 1.39 Å, 2 Li at 1.97 Å, 1 Fe at 2.01 Å
O ×1 at 0.4902 0.0000 0.0689; neighbours 1 B at 1.38 Å, 1 Li at 1.96 Å, 2 Fe at 2.10 Å
O ×1 at 0.4842 0.0000 0.7383; neighbours 1 B at 1.38 Å, 1 Li at 1.93 Å, 2 Mn at 2.15 Å
O ×1 at 0.3603 0.0000 0.8933; neighbours 1 B at 1.38 Å, 1 Li at 1.92 Å, 2 Fe at 2.12 Å
O ×1 at 0.3606 0.0000 0.2216; neighbours 1 B at 1.38 Å, 1 Li at 1.97 Å, 2 Fe at 2.10 Å
O ×1 at 0.3413 0.5000 0.5396; neighbours 1 B at 1.38 Å, 2 Li at 1.96 Å, 1 Mn at 2.07 Å
O ×1 at 0.1560 0.0000 0.3708; neighbours 1 B at 1.38 Å, 1 Li at 1.93 Å, 2 Fe at 2.13 Å
O ×1 at 0.1480 0.0000 0.7127; neighbours 1 B at 1.37 Å, 1 Li at 1.96 Å, 2 Mn at 2.14 Å
O ×1 at 0.1439 0.5000 0.0566; neighbours 1 B at 1.38 Å, 2 Li at 1.96 Å, 1 Fe at 2.01 Å
O ×1 at 0.0173 0.5000 0.9027; neighbours 1 B at 1.38 Å, 2 Li at 1.95 Å, 1 Mn at 2.06 Å
Volume 117.6 Å³ per formula unit, formation energy -2.366 eV/atom

Li4Mn3FeB4O12
Space group P1 (No. 1), 48 atoms in the conventional cell
Cell: a = 5.168 Å, b = 8.938 Å, c = 10.208 Å, α = 88.65 °, β = 89.07 °, γ = 89.80 °
Li ×1 at 0.1471 0.1752 0.6672; neighbours 4 O at 1.86–1.99 Å
Li ×1 at 0.1857 0.1616 0.1675; neighbours 4 O at 1.86–2.01 Å
Li ×1 at 0.3220 0.3305 0.4156; neighbours 4 O at 1.90–2.03 Å
Li ×1 at 0.3377 0.3254 0.9158; neighbours 4 O at 1.90–2.04 Å
Li ×1 at 0.6497 0.6732 0.6647; neighbours 4 O at 1.87–2.01 Å
Li ×1 at 0.6881 0.6610 0.1674; neighbours 4 O at 1.86–2.01 Å
Li ×1 at 0.8184 0.8335 0.4173; neighbours 4 O at 1.92–2.01 Å
Li ×1 at 0.8368 0.8249 0.9179; neighbours 4 O at 1.90–2.03 Å
Mn ×1 at 0.1775 0.4973 0.1329; neighbours 5 O at 2.06–2.23 Å
Mn ×1 at 0.1577 0.8392 0.6342; neighbours 5 O at 2.06–2.23 Å
Mn ×1 at 0.3313 0.6643 0.3832; neighbours 5 O at 2.05–2.23 Å
Mn ×1 at 0.3320 0.9997 0.8837; neighbours 5 O at 2.05–2.24 Å
Mn ×1 at 0.6791 0.9997 0.1359; neighbours 5 O at 2.06–2.24 Å
Mn ×1 at 0.8304 0.4963 0.8811; neighbours 5 O at 2.05–2.25 Å
Fe ×1 at 0.6523 0.3391 0.6313; neighbours 5 O at 1.97–2.21 Å
Fe ×1 at 0.8396 0.1662 0.3854; neighbours 5 O at 1.97–2.24 Å
B ×1 at 0.1730 0.8293 0.1271; neighbours 3 O at 1.37–1.39 Å
B ×1 at 0.1601 0.4987 0.6250; neighbours 3 O at 1.38 Å
B ×1 at 0.3338 0.9998 0.3780; neighbours 3 O at 1.37 Å
B ×1 at 0.3300 0.6667 0.8750; neighbours 3 O at 1.37–1.39 Å
B ×1 at 0.6731 0.3293 0.1269; neighbours 3 O at 1.37–1.39 Å
B ×1 at 0.6577 0.0031 0.6254; neighbours 3 O at 1.37–1.39 Å
B ×1 at 0.8353 0.4966 0.3764; neighbours 3 O at 1.37–1.39 Å
B ×1 at 0.8282 0.1668 0.8747; neighbours 3 O at 1.37–1.39 Å
O ×1 at 0.0971 0.4797 0.3463; neighbours 1 B at 1.39 Å, 1 Li at 1.90 Å, 2 Mn at 2.09–2.21 Å
O ×1 at 0.0911 0.1814 0.8607; neighbours 1 B at 1.37 Å, 2 Li at 1.92–1.99 Å, 1 Mn at 2.05 Å
O ×1 at 0.1730 0.7894 0.8458; neighbours 1 B at 1.39 Å, 1 Li at 1.90 Å, 2 Mn at 2.10–2.20 Å
O ×1 at 0.1913 0.8763 0.4182; neighbours 1 B at 1.38 Å, 1 Li at 1.97 Å, 2 Mn at 2.06–2.23 Å
O ×1 at 0.2150 0.1369 0.3630; neighbours 1 B at 1.37 Å, 2 Li at 1.91–2.01 Å, 1 Fe at 1.97 Å
O ×1 at 0.2191 0.5329 0.9168; neighbours 1 B at 1.38 Å, 1 Li at 1.95 Å, 2 Mn at 2.08–2.23 Å
O ×1 at 0.2752 0.3608 0.6109; neighbours 1 B at 1.38 Å, 2 Li at 1.86–2.03 Å, 1 Fe at 1.97 Å
O ×1 at 0.2876 0.9666 0.0974; neighbours 1 B at 1.39 Å, 1 Li at 1.97 Å, 2 Mn at 2.09–2.20 Å
O ×1 at 0.3040 0.6262 0.5968; neighbours 1 B at 1.39 Å, 1 Li at 1.98 Å, 2 Mn at 2.09–2.20 Å
O ×1 at 0.3250 0.7096 0.1676; neighbours 1 B at 1.38 Å, 1 Li at 1.92 Å, 2 Mn at 2.09–2.23 Å
O ×1 at 0.4117 0.3123 0.1112; neighbours 1 B at 1.37 Å, 2 Li at 1.86–2.04 Å, 1 Mn at 2.06 Å
O ×1 at 0.4027 0.0185 0.6666; neighbours 1 B at 1.38 Å, 1 Li at 1.92 Å, 2 Mn at 2.08–2.24 Å
O ×1 at 0.5958 0.9875 0.3489; neighbours 1 B at 1.39 Å, 1 Li at 1.92 Å, 1 Fe at 2.08 Å, 1 Mn at 2.21 Å
O ×1 at 0.5928 0.6797 0.8593; neighbours 1 B at 1.37 Å, 2 Li at 1.92–2.01 Å, 1 Mn at 2.05 Å
O ×1 at 0.6704 0.2880 0.8426; neighbours 1 B at 1.39 Å, 1 Li at 1.90 Å, 1 Mn at 2.09 Å, 1 Fe at 2.20 Å
O ×1 at 0.6906 0.3734 0.4165; neighbours 1 B at 1.38 Å, 1 Li at 1.94 Å, 2 Fe at 2.03–2.21 Å
O ×1 at 0.7240 0.6354 0.3628; neighbours 1 B at 1.37 Å, 2 Li at 1.93–2.01 Å, 1 Mn at 2.05 Å
O ×1 at 0.7201 0.0332 0.9186; neighbours 1 B at 1.38 Å, 1 Li at 1.95 Å, 2 Mn at 2.07–2.24 Å
O ×1 at 0.7861 0.4667 0.0955; neighbours 1 B at 1.39 Å, 1 Li at 1.96 Å, 2 Mn at 2.08–2.21 Å
O ×1 at 0.7648 0.8635 0.6105; neighbours 1 B at 1.37 Å, 2 Li at 1.87–2.01 Å, 1 Mn at 2.06 Å
O ×1 at 0.8051 0.1296 0.5961; neighbours 1 B at 1.39 Å, 1 Li at 1.97 Å, 2 Fe at 2.07–2.17 Å
O ×1 at 0.8254 0.2111 0.1693; neighbours 1 B at 1.38 Å, 1 Li at 1.91 Å, 1 Mn at 2.07 Å, 1 Fe at 2.24 Å
O ×1 at 0.9113 0.8136 0.1128; neighbours 1 B at 1.37 Å, 2 Li at 1.86–2.03 Å, 1 Mn at 2.06 Å
O ×1 at 0.9034 0.5098 0.6634; neighbours 1 B at 1.38 Å, 1 Li at 1.96 Å, 1 Fe at 2.04 Å, 1 Mn at 2.25 Å
Volume 235.7 Å³ per formula unit, formation energy -2.427 eV/atom